Crystal structures (calculated, from a machine-learned potential, ±1.2 kcal/mol per atom)

### RbWH3O7
Space group P-1 (No. 2), 48 atoms in the conventional cell
Cell: a = 6.324 Å, b = 7.945 Å, c = 12.287 Å, α = 104.81 °, β = 92.44 °, γ = 104.35 °
Rb ×2 at 0.2143 0.2291 0.8604; neighbours 14 O at 2.83–3.71 Å
Rb ×2 at 0.0911 0.2637 0.5395; neighbours 13 O at 2.80–3.73 Å
H ×2 at 0.4035 0.0029 0.0819; neighbours 1 O at 0.98 Å
H ×2 at 0.6180 0.5747 0.6714; neighbours 1 O at 0.98 Å
H ×2 at 0.3474 0.6920 0.2665; neighbours 1 O at 0.97 Å
H ×2 at 0.6663 0.4860 0.8227; neighbours 1 O at 0.97 Å
H ×2 at 0.7954 0.7528 0.7272; neighbours 1 O at 0.98 Å
H ×2 at 0.1678 0.0167 0.0618; neighbours 1 O at 0.97 Å
W ×2 at 0.1872 0.7011 0.8743; neighbours 7 O at 1.71–2.32 Å
W ×2 at 0.5490 0.1204 0.3458; neighbours 7 O at 1.72–2.32 Å
O ×2 at 0.7473 0.3607 0.4105; neighbours 1 O at 1.49 Å, 1 W at 1.95 Å, 2 Rb at 2.80–3.00 Å
O ×2 at 0.5692 0.3384 0.0437; neighbours 1 O at 1.49 Å, 1 W at 1.94 Å, 2 Rb at 2.91–3.25 Å
O ×2 at 0.7844 0.4078 0.0031; neighbours 1 O at 1.49 Å, 1 W at 1.94 Å, 3 Rb at 2.94–3.71 Å
O ×2 at 0.7265 0.0608 0.7288; neighbours 1 O at 1.49 Å, 1 W at 1.97 Å, 2 Rb at 3.22–3.72 Å
O ×2 at 0.6225 0.2869 0.4961; neighbours 1 O at 1.49 Å, 1 W at 1.94 Å, 3 Rb at 3.05–3.73 Å
O ×2 at 0.3192 0.3046 0.3371; neighbours 2 H at 0.98 Å, 1 W at 2.32 Å, 1 Rb at 2.98 Å
O ×2 at 0.1067 0.2892 0.0854; neighbours 1 O at 1.49 Å, 1 W at 1.96 Å, 1 Rb at 2.83 Å
O ×2 at 0.5790 0.4029 0.7545; neighbours 2 H at 0.97 Å, 2 Rb at 2.92–3.72 Å
O ×2 at 0.2751 0.9604 0.0249; neighbours 2 H at 0.97 Å, 1 W at 2.32 Å, 2 Rb at 3.37–3.60 Å
O ×2 at 0.8903 0.4899 0.2369; neighbours 1 W at 1.71 Å, 2 Rb at 2.92–2.98 Å
O ×2 at 0.7228 0.9873 0.3555; neighbours 1 W at 1.72 Å, 3 Rb at 2.87–3.14 Å
O ×2 at 0.2863 0.9927 0.3975; neighbours 1 O at 1.49 Å, 1 W at 1.94 Å, 2 Rb at 2.96–3.00 Å
O ×2 at 0.6033 0.1448 0.1938; neighbours 2 W at 1.94–1.96 Å, 1 Rb at 3.37 Å
O ×2 at 0.9753 0.8385 0.8461; neighbours 1 O at 1.49 Å, 1 W at 2.00 Å, 1 Rb at 3.05 Å
Volume 143.6 Å³ per formula unit, formation energy -382 kcal/mol

---

### AgCuVO4
Space group Pnma (No. 62), 28 atoms in the conventional cell
Cell: a = 9.179 Å, b = 6.725 Å, c = 5.387 Å
V ×4 at 0.1904 0.7500 0.9411; neighbours 4 O at 1.68–1.81 Å
Cu ×4 at 0.0000 0.0000 0.5000; neighbours 4 O at 1.93–2.01 Å
Ag ×4 at 0.3631 0.7500 0.4872; neighbours 5 O at 2.30–2.71 Å
O ×4 at 0.3873 0.7500 0.9260; neighbours 1 V at 1.81 Å, 2 Cu at 2.01 Å, 1 Ag at 2.37 Å
O ×4 at 0.3719 0.2500 0.7338; neighbours 1 V at 1.68 Å, 2 Ag at 2.55–2.71 Å
O ×8 at 0.1252 0.5488 0.7818; neighbours 1 V at 1.71 Å, 1 Cu at 1.93 Å, 1 Ag at 2.30 Å
Volume 83.1 Å³ per formula unit, formation energy -240 kcal/mol

---

### Pr2Co7
Space group P6_3/mmc (No. 194), 36 atoms in the conventional cell
Cell: a = 5.040 Å, c = 24.362 Å
Pr ×4 at 0.6667 0.3333 0.9729; neighbours 12 Co at 2.93–3.16 Å, 10 Pr at 3.19–5.04 Å
Pr ×4 at 0.6667 0.3333 0.8275; neighbours 18 Co at 2.91–3.25 Å, 8 Pr at 3.54–5.04 Å
Co ×12 at 0.1652 0.8348 0.5880; neighbours 7 Co at 2.44–2.58 Å, 5 Pr at 2.93–3.25 Å
Co ×6 at 0.1671 0.8329 0.7500; neighbours 8 Co at 2.45–2.53 Å, 4 Pr at 3.15 Å
Co ×2 at 0.0000 0.0000 0.5000; neighbours 6 Co at 2.58 Å, 6 Pr at 2.98 Å
Co ×4 at 0.0000 0.0000 0.3309; neighbours 9 Co at 2.45–2.91 Å, 3 Pr at 2.91 Å
Co ×4 at 0.6667 0.3333 0.1681; neighbours 9 Co at 2.44–2.91 Å, 3 Pr at 2.91 Å
Volume 134.0 Å³ per formula unit, formation energy -16 kcal/mol